Relaxed crystal structure (computed, from a machine-learned potential, ±0.03 eV/atom)

### DyMnCrO5
Space group P2_1/c (No. 14), 32 atoms in the conventional cell
Cell: a = 5.698 Å, b = 8.481 Å, c = 7.245 Å, β = 90.77 °
Dy ×4 at 0.9961 0.3274 0.8618; neighbours 8 O at 2.30–2.48 Å
Mn ×4 at 0.5028 0.1495 0.5897; neighbours 5 O at 1.90–2.00 Å
Cr ×4 at 0.2553 0.4969 0.5062; neighbours 6 O at 1.81–1.97 Å
O ×4 at 0.0053 0.0545 0.8338; neighbours 2 Cr at 1.93–1.96 Å, 2 Dy at 2.32–2.39 Å
O ×4 at 0.2446 0.2931 0.6075; neighbours 1 Cr at 1.88 Å, 1 Mn at 1.92 Å, 2 Dy at 2.36–2.48 Å
O ×4 at 0.2402 0.7080 0.3943; neighbours 1 Mn at 1.90 Å, 1 Cr at 1.97 Å, 2 Dy at 2.30–2.45 Å
O ×4 at 0.2729 0.0008 0.5003; neighbours 2 Mn at 1.92 Å, 2 Dy at 2.36 Å
O ×4 at 0.5067 0.0728 0.8511; neighbours 2 Cr at 1.81–1.93 Å, 1 Mn at 2.00 Å
Volume 87.5 Å³ per formula unit, formation energy -2.698 eV/atom